Relaxed crystal structures (calculated, ±1.2 kcal/mol per atom)

ErCr4Al8
Space group I4/mmm (No. 139), 26 atoms in the conventional cell
Cell: a = 8.896 Å, c = 5.070 Å
Er ×2 at 0.0000 0.0000 0.0000
Al ×8 at 0.5000 0.8362 0.5000
Al ×8 at 0.5000 0.2785 0.0000
Cr ×8 at 0.7500 0.7500 0.2500
Volume 200.6 Å³ per formula unit, formation energy -67 kcal/mol

Er6Cr6Al41
Space group P-31m (No. 162), 106 atoms in the conventional cell
Cell: a = 10.817 Å, c = 17.343 Å
Er ×6 at 0.0000 0.5312 0.4019
Er ×6 at 0.0000 0.4673 0.9049
Al ×6 at 0.0000 0.7480 0.9726
Al ×6 at 0.0000 0.2534 0.4697
Al ×12 at 0.6077 0.7670 0.3351
Al ×12 at 0.4000 0.2335 0.8411
Al ×6 at 0.0000 0.1504 0.2474
Al ×12 at 0.4530 0.8512 0.2456
Al ×6 at 0.5059 0.7530 0.5000
Al ×6 at 0.5037 0.2518 0.0000
Al ×6 at 0.0000 0.8445 0.3844
Al ×6 at 0.0000 0.1554 0.8846
Al ×4 at 0.3333 0.6667 0.3734
Cr ×1 at 0.0000 0.0000 0.5000
Cr ×1 at 0.0000 0.0000 0.0000
Cr ×6 at 0.0000 0.7382 0.2516
Cr ×4 at 0.6667 0.3333 0.8671
Volume 878.7 Å³ per formula unit, formation energy -365 kcal/mol

Cr16Fe13Al119
Space group P1 (No. 1), 148 atoms in the conventional cell
Cell: a = 12.140 Å, b = 12.490 Å, c = 17.192 Å, α = 110.96 °, β = 110.57 °, γ = 90.14 °
Al: neighbours 0 to 6 Cr at 2.40–2.87 Å, 5 to 10 Al at 2.54–3.02 Å, 0 to 3 Fe at 2.38–2.98 Å
Cr: neighbours 4 to 11 Al at 2.40–2.87 Å, 0 to 2 Fe at 2.58–2.75 Å, 0 to 6 Cr at 2.31–3.06 Å
Fe: neighbours 9 to 12 Al at 2.38–2.98 Å, 0 to 1 Cr at 2.58–2.75 Å
Volume 2254.3 Å³ per formula unit, formation energy -253 kcal/mol

AlCrFeO4
Space group Imma (No. 74), 28 atoms in the conventional cell
Cell: a = 5.735 Å, b = 5.839 Å, c = 8.348 Å
Al ×4 at 0.7500 0.2500 0.7500
Cr ×4 at 0.0000 0.0000 0.5000
Fe ×4 at 0.5000 0.7500 0.6272
O ×8 at 0.2315 0.2500 0.5220
O ×8 at 0.0000 0.4680 0.7381
Volume 69.9 Å³ per formula unit, formation energy -407 kcal/mol

Sr2AlCr2GaO7
Space group P1 (No. 1), 26 atoms in the conventional cell
Cell: a = 5.392 Å, b = 5.577 Å, c = 11.552 Å, α = 77.92 °, β = 79.75 °, γ = 89.40 °
Sr ×1 at 0.1895 0.1840 0.7074
Sr ×1 at 0.8311 0.8077 0.3101
Sr ×1 at 0.6774 0.6416 0.6960
Sr ×1 at 0.3327 0.3681 0.2988
Al ×1 at 0.4832 0.4865 0.9784
Al ×1 at 0.9914 0.8790 0.0312
Cr ×1 at 0.4100 0.9299 0.1185
Cr ×1 at 0.1026 0.5995 0.8608
Cr ×1 at 0.8899 0.3922 0.1179
Cr ×1 at 0.6122 0.0877 0.8765
Ga ×1 at 0.2906 0.8288 0.5004
Ga ×1 at 0.7942 0.1817 0.5023
O ×1 at 0.3223 0.3133 0.8895
O ×1 at 0.6346 0.8845 0.5005
O ×1 at 0.7834 0.4085 0.8874
O ×1 at 0.7922 0.3613 0.3498
O ×1 at 0.0655 0.0749 0.1217
O ×1 at 0.5510 0.2586 0.1132
O ×1 at 0.1406 0.1314 0.5015
O ×1 at 0.7131 0.7189 0.1194
O ×1 at 0.2079 0.6277 0.0900
O ×1 at 0.2899 0.7756 0.3484
O ×1 at 0.1712 0.6400 0.6499
O ×1 at 0.6740 0.2288 0.6538
O ×1 at 0.4332 0.7773 0.8698
O ×1 at 0.9367 0.9142 0.8837
Volume 167.1 Å³ per formula unit, formation energy -771 kcal/mol

KAlCr2H2O8
Space group C2 (No. 5), 28 atoms in the conventional cell
Cell: a = 8.064 Å, b = 4.784 Å, c = 9.837 Å, β = 112.22 °
K ×2 at 0.5000 0.9673 0.0000
Al ×2 at 0.0000 0.0719 0.5000
Cr ×4 at 0.1598 0.5129 0.7157
H ×4 at 0.6386 0.0008 0.3313
O ×4 at 0.9525 0.3563 0.7138
O ×4 at 0.2041 0.9791 0.1166
O ×4 at 0.1901 0.2982 0.5844
O ×4 at 0.4223 0.3331 0.3506
Volume 175.6 Å³ per formula unit, formation energy -596 kcal/mol

HfCrAl
Space group Amm2 (No. 38), 24 atoms in the conventional cell
Cell: a = 8.470 Å, b = 5.163 Å, c = 8.877 Å
Hf ×4 at 0.3077 0.5000 0.8343
Hf ×4 at 0.1792 0.5000 0.1699
Al ×4 at 0.2403 0.5000 0.4945
Al ×4 at 0.5000 0.7453 0.0875
Cr ×2 at 0.5000 0.5000 0.3325
Cr ×4 at 0.0000 0.2683 0.9111
Cr ×2 at 0.0000 0.5000 0.6728
Volume 48.5 Å³ per formula unit, formation energy -19 kcal/mol

HoCr4Al8
Space group I4/mmm (No. 139), 26 atoms in the conventional cell
Cell: a = 8.907 Å, c = 5.070 Å
Ho ×2 at 0.5000 0.5000 0.5000
Al ×8 at 0.0000 0.3367 0.0000
Al ×8 at 0.0000 0.7783 0.5000
Cr ×8 at 0.7500 0.7500 0.2500
Volume 201.1 Å³ per formula unit, formation energy -67 kcal/mol